# Relaxed crystal structures (computed, machine-learned potential, ±1.2 kcal/mol per atom)

### V3O5F
Space group Amm2 (No. 38), 36 atoms in the conventional cell
Cell: a = 2.975 Å, b = 6.228 Å, c = 19.536 Å
V ×2 at 0.5000 0.5000 0.8213; neighbours 4 O at 1.86 Å, 2 F at 2.08 Å
V ×2 at 0.0000 0.5000 0.6615; neighbours 6 O at 1.90–2.00 Å
V ×2 at 0.0000 0.0000 0.8426; neighbours 6 O at 1.75–2.06 Å
V ×2 at 0.5000 0.0000 0.6789; neighbours 4 O at 1.84–1.87 Å, 2 F at 2.09 Å
V ×2 at 0.5000 0.5000 0.5030; neighbours 6 O at 1.85–2.03 Å
V ×2 at 0.0000 0.5000 0.9995; neighbours 4 O at 1.95 Å, 2 F at 2.03 Å
O ×2 at 0.0000 0.5000 0.7637; neighbours 3 V at 1.87–2.00 Å
O ×4 at 0.5000 0.7961 0.8342; neighbours 3 V at 1.86–1.96 Å
O ×4 at 0.5000 0.7072 0.6653; neighbours 3 V at 1.84–1.97 Å
O ×4 at 0.5000 0.7030 0.9988; neighbours 3 V at 1.85–1.95 Å
O ×2 at 0.0000 0.0000 0.7372; neighbours 3 V at 1.87–2.06 Å
O ×2 at 0.0000 0.5000 0.5642; neighbours 3 V at 1.90 Å
O ×2 at 0.0000 0.0000 0.9321; neighbours 3 V at 1.75–2.03 Å
F ×2 at 0.0000 0.0000 0.6035; neighbours 3 V at 2.03–2.09 Å
F ×2 at 0.0000 0.5000 0.8955; neighbours 3 V at 2.03–2.08 Å
Volume 90.5 Å³ per formula unit, formation energy -539 kcal/mol

---

### NiCu2Zn
Space group P4/mmm (No. 123), 4 atoms in the conventional cell
Cell: a = 3.564 Å, c = 3.696 Å
Zn ×1 at 0.0000 0.0000 0.0000; neighbours 4 Ni at 2.52 Å, 8 Cu at 2.57 Å
Cu ×2 at 0.5000 0.0000 0.5000; neighbours 4 Cu at 2.52 Å, 4 Ni at 2.57 Å, 4 Zn at 2.57 Å
Ni ×1 at 0.5000 0.5000 0.0000; neighbours 4 Zn at 2.52 Å, 8 Cu at 2.57 Å
Volume 47.0 Å³ per formula unit, formation energy -12 kcal/mol
Same arrangement of atoms: LiCdIn2, TlPb2Bi, CrCoPt2

---

### CsBaPS4
Space group Pnma (No. 62), 28 atoms in the conventional cell
Cell: a = 11.593 Å, b = 6.776 Å, c = 9.954 Å
Cs ×4 at 0.9312 0.7500 0.8612; neighbours 11 S at 3.48–4.05 Å
Ba ×4 at 0.8488 0.7500 0.4012; neighbours 9 S at 3.15–3.49 Å
P ×4 at 0.6773 0.7500 0.1163; neighbours 4 S at 2.04 Å
S ×8 at 0.7775 0.5039 0.1289; neighbours 1 P at 2.04 Å, 2 Ba at 3.20–3.29 Å, 3 Cs at 3.61–3.79 Å
S ×4 at 0.5711 0.7500 0.2799; neighbours 1 P at 2.04 Å, 2 Ba at 3.15–3.44 Å, 3 Cs at 3.48–3.92 Å
S ×4 at 0.5886 0.7500 0.9393; neighbours 1 P at 2.04 Å, 3 Ba at 3.20–3.49 Å, 2 Cs at 3.50–4.05 Å
Volume 195.5 Å³ per formula unit, formation energy -236 kcal/mol

---

### TlSr2MgCu2YO7
Space group P1 (No. 1), 14 atoms in the conventional cell
Cell: a = 3.541 Å, b = 5.441 Å, c = 10.831 Å, α = 84.72 °, β = 84.62 °, γ = 88.52 °
Sr ×1 at 0.4837 0.3058 0.2246; neighbours 6 O at 2.42–2.72 Å
Sr ×1 at 0.5381 0.3486 0.7897; neighbours 6 O at 2.39–2.88 Å
Y ×1 at 0.6439 0.8123 0.5002; neighbours 6 O at 2.20–2.45 Å
Mg ×1 at 0.1004 0.2912 0.5145; neighbours 5 O at 2.00–2.16 Å
Tl ×1 at 0.9823 0.7979 0.0078; neighbours 4 O at 2.15–2.21 Å
Cu ×1 at 0.0105 0.7932 0.2563; neighbours 3 O at 1.84–2.21 Å
Cu ×1 at 0.0673 0.8448 0.7328; neighbours 2 O at 1.82–1.84 Å
O ×1 at 0.9132 0.5167 0.3668; neighbours 1 Cu at 1.85 Å, 1 Mg at 2.07 Å, 1 Y at 2.38 Å, 2 Sr at 2.62–2.72 Å
O ×1 at 0.1782 0.0022 0.4069; neighbours 1 Mg at 2.04 Å, 2 Y at 2.20–2.28 Å, 1 Cu at 2.21 Å, 1 Sr at 2.62 Å
O ×1 at 0.1074 0.6058 0.6226; neighbours 1 Cu at 1.84 Å, 1 Mg at 2.16 Å, 2 Y at 2.40–2.45 Å, 2 Sr at 2.74–2.88 Å
O ×1 at 0.5964 0.1644 0.5895; neighbours 2 Mg at 2.00–2.08 Å, 1 Y at 2.22 Å, 1 Sr at 2.46 Å
O ×1 at 0.0221 0.0635 0.1406; neighbours 1 Cu at 1.84 Å, 1 Tl at 2.15 Å, 2 Sr at 2.42–2.44 Å
O ×1 at 0.0316 0.0666 0.8489; neighbours 1 Cu at 1.82 Å, 1 Tl at 2.15 Å, 2 Sr at 2.39 Å
O ×1 at 0.5033 0.5654 0.9987; neighbours 2 Tl at 2.16–2.21 Å, 2 Sr at 2.64–2.71 Å
Volume 206.9 Å³ per formula unit, formation energy -717 kcal/mol

---

### Na2Cu3H8C8O16
Space group P-1 (No. 2), 37 atoms in the conventional cell
Cell: a = 7.593 Å, b = 7.650 Å, c = 8.671 Å, α = 112.74 °, β = 108.11 °, γ = 98.53 °
Na ×2 at 0.5470 0.2759 0.0229; neighbours 7 O at 2.30–2.71 Å
Cu ×2 at 0.8846 0.0378 0.0838; neighbours 5 O at 1.96–2.10 Å
Cu ×1 at 0.0000 0.5000 0.5000; neighbours 6 O at 1.94–2.45 Å
H ×2 at 0.3510 0.4803 0.3416; neighbours 1 C at 1.09 Å
H ×2 at 0.8030 0.2474 0.7373; neighbours 1 C at 1.09 Å
H ×2 at 0.8366 0.8101 0.4472; neighbours 1 C at 1.10 Å
H ×2 at 0.5713 0.0506 0.3725; neighbours 1 C at 1.10 Å
C ×2 at 0.2463 0.3336 0.2420; neighbours 1 H at 1.09 Å, 2 O at 1.26 Å
C ×2 at 0.8607 0.1712 0.8162; neighbours 1 H at 1.09 Å, 2 O at 1.25 Å
C ×2 at 0.7375 0.6682 0.3299; neighbours 1 H at 1.10 Å, 2 O at 1.24–1.28 Å
C ×2 at 0.6830 0.1312 0.3475; neighbours 1 H at 1.10 Å, 2 O at 1.25 Å
O ×2 at 0.0917 0.2890 0.2626; neighbours 1 C at 1.26 Å, 2 Cu at 1.96–2.45 Å
O ×2 at 0.2911 0.2260 0.1180; neighbours 1 C at 1.26 Å, 1 Cu at 1.98 Å, 1 Na at 2.37 Å
O ×2 at 0.7915 0.1661 0.9298; neighbours 1 C at 1.26 Å, 1 Cu at 1.97 Å, 1 Na at 2.38 Å
O ×2 at 0.9893 0.0966 0.7833; neighbours 1 C at 1.25 Å, 1 Cu at 1.96 Å
O ×2 at 0.7885 0.5123 0.3136; neighbours 1 C at 1.28 Å, 1 Cu at 1.94 Å, 1 Na at 2.37 Å
O ×2 at 0.5834 0.6640 0.2218; neighbours 1 C at 1.24 Å, 2 Na at 2.30–2.71 Å
O ×2 at 0.8126 0.2793 0.4861; neighbours 1 C at 1.26 Å, 1 Cu at 1.98 Å
O ×2 at 0.6666 0.0649 0.1854; neighbours 1 C at 1.25 Å, 1 Cu at 2.10 Å, 2 Na at 2.44–2.61 Å
Volume 420.3 Å³ per formula unit, formation energy -917 kcal/mol

---

### TmTe3O8
Space group P1 (No. 1), 24 atoms in the conventional cell
Cell: a = 5.503 Å, b = 6.893 Å, c = 9.818 Å, α = 73.46 °, β = 74.39 °, γ = 66.97 °
Tm ×1 at 0.5572 0.2551 0.7478; neighbours 8 O at 2.26–2.48 Å
Tm ×1 at 0.4438 0.7451 0.2571; neighbours 8 O at 2.23–2.53 Å
Te ×1 at 0.6920 0.0703 0.3588; neighbours 4 O at 1.91–2.09 Å
Te ×1 at 0.1445 0.4235 0.1402; neighbours 4 O at 1.84–2.23 Å
Te ×1 at 0.9941 0.5065 0.5030; neighbours 6 O at 1.86–1.99 Å
Te ×1 at 0.8654 0.6037 0.8507; neighbours 4 O at 1.88–2.21 Å
Te ×1 at 0.9885 0.9850 0.0054; neighbours 4 O at 1.89–2.16 Å
Te ×1 at 0.2911 0.9459 0.6502; neighbours 4 O at 1.93–2.19 Å
O ×1 at 0.1574 0.0490 0.1224; neighbours 1 Te at 1.89 Å, 1 Tm at 2.36 Å
O ×1 at 0.5712 0.0701 0.5799; neighbours 2 Te at 1.93–2.09 Å, 1 Tm at 2.32 Å
O ×1 at 0.2905 0.0446 0.8218; neighbours 2 Te at 1.99–2.16 Å, 1 Tm at 2.30 Å
O ×1 at 0.9999 0.2074 0.5921; neighbours 2 Te at 1.95–1.99 Å, 1 Tm at 2.46 Å
O ×1 at 0.3426 0.4357 0.3984; neighbours 1 Te at 1.86 Å, 1 Tm at 2.37 Å
O ×1 at 0.8033 0.5959 0.0835; neighbours 2 Te at 1.92–2.21 Å, 1 Tm at 2.34 Å
O ×1 at 0.7578 0.2550 0.9210; neighbours 1 Te at 1.90 Å, 1 Tm at 2.26 Å
O ×1 at 0.8583 0.5108 0.3410; neighbours 2 Te at 1.92–2.23 Å, 1 Tm at 2.42 Å
O ×1 at 0.1339 0.5101 0.6660; neighbours 2 Te at 1.96–2.09 Å, 1 Tm at 2.48 Å
O ×1 at 0.2983 0.6281 0.1154; neighbours 1 Te at 1.84 Å, 1 Tm at 2.23 Å
O ×1 at 0.2125 0.4551 0.9124; neighbours 2 Te at 1.95–2.13 Å, 1 Tm at 2.38 Å
O ×1 at 0.6539 0.5698 0.6189; neighbours 1 Te at 1.87 Å, 1 Tm at 2.36 Å
O ×1 at 0.9852 0.8066 0.4160; neighbours 2 Te at 1.96–1.99 Å, 1 Tm at 2.53 Å
O ×1 at 0.6856 0.9804 0.1846; neighbours 2 Te at 1.99–2.08 Å, 1 Tm at 2.33 Å
O ×1 at 0.4034 0.9590 0.4169; neighbours 2 Te at 1.91–2.19 Å, 1 Tm at 2.36 Å
O ×1 at 0.8697 0.8875 0.7963; neighbours 1 Te at 1.88 Å, 1 Tm at 2.44 Å
Volume 161.6 Å³ per formula unit, formation energy -483 kcal/mol